Relaxed crystal structures (calculated, ±3 kJ/mol per atom)

Cu2NiCr3Se8
Space group R-3m (No. 166), 42 atoms in the conventional cell
Cell: a = 7.190 Å, c = 17.983 Å
Cr ×9 at 0.3333 0.1667 0.6667; neighbours 6 Se at 2.48–2.50 Å
Cu ×6 at 0.3333 0.6667 0.7941; neighbours 4 Se at 2.34–2.37 Å
Ni ×3 at 0.6667 0.3333 0.8333; neighbours 6 Se at 2.44 Å
Se ×6 at 0.3333 0.6667 0.9245; neighbours 1 Cu at 2.34 Å, 3 Cr at 2.48 Å
Se ×18 at 0.9751 0.4876 0.7495; neighbours 1 Cu at 2.37 Å, 1 Ni at 2.44 Å, 2 Cr at 2.50 Å
Volume 268.3 Å³ per formula unit, formation energy -748 kJ/mol
Same arrangement of atoms: Li2NbV3O8, Mg2Ti3VS8, Li2MgMn3O8, Li2Co3NiO8

---

CuCr2O4
Space group Fd-3m (No. 227), 56 atoms in the conventional cell, origin choice 2
Cell: a = 8.288 Å
Cr ×16 at 0.0000 0.0000 0.5000; neighbours 6 O at 1.98 Å
Cu ×8 at 0.6250 0.6250 0.1250; neighbours 4 O at 1.97 Å
O ×32 at 0.4880 0.7620 0.9880; neighbours 1 Cu at 1.97 Å, 3 Cr at 1.98 Å
Volume 71.2 Å³ per formula unit, formation energy -1286 kJ/mol
Same arrangement of atoms: CaV2S4, CdIn2O4, MgSm2Se4, CaMo2O4

---

Cu2Cr3O12
Space group P2_1/c (No. 14), 68 atoms in the conventional cell
Cell: a = 8.435 Å, b = 8.870 Å, c = 14.374 Å, β = 124.88 °
Cr ×4 at 0.5487 0.7499 0.5149; neighbours 4 O at 1.64–1.68 Å
Cr ×4 at 0.2545 0.6250 0.1511; neighbours 4 O at 1.64–1.66 Å
Cr ×4 at 0.9661 0.8817 0.8575; neighbours 4 O at 1.65 Å
Cu ×4 at 0.3700 0.9720 0.1159; neighbours 6 O at 1.92–2.01 Å
Cu ×4 at 0.8760 0.0309 0.6207; neighbours 6 O at 1.93–1.96 Å
O ×4 at 0.6234 0.1235 0.5460; neighbours 1 Cr at 1.64 Å, 1 Cu at 1.94 Å
O ×4 at 0.1689 0.1186 0.0930; neighbours 1 Cr at 1.65 Å, 1 Cu at 2.01 Å
O ×4 at 0.4425 0.3313 0.3768; neighbours 1 Cr at 1.68 Å, 1 Cu at 1.97 Å
O ×4 at 0.8779 0.4251 0.8028; neighbours 1 Cr at 1.65 Å, 1 Cu at 1.95 Å
O ×4 at 0.5056 0.6256 0.4181; neighbours 1 Cr at 1.64 Å, 1 Cu at 1.95 Å
O ×4 at 0.2794 0.8112 0.1646; neighbours 1 Cr at 1.66 Å, 1 Cu at 1.93 Å
O ×4 at 0.1400 0.5790 0.0168; neighbours 1 Cr at 1.64 Å, 1 Cu at 1.95 Å
O ×4 at 0.8725 0.0050 0.7531; neighbours 1 Cr at 1.65 Å, 1 Cu at 1.93 Å
O ×4 at 0.9688 0.7135 0.8093; neighbours 1 Cr at 1.65 Å, 1 Cu at 1.96 Å
O ×4 at 0.7598 0.8305 0.5664; neighbours 1 Cr at 1.65 Å, 1 Cu at 1.96 Å
O ×4 at 0.4652 0.5370 0.2250; neighbours 1 Cr at 1.65 Å, 1 Cu at 1.96 Å
O ×4 at 0.1937 0.9275 0.9570; neighbours 1 Cr at 1.66 Å, 1 Cu at 1.92 Å
Volume 220.6 Å³ per formula unit, formation energy -1893 kJ/mol

CuCrO2
Space group P6_3/mmc (No. 194), 8 atoms in the conventional cell
Cell: a = 2.968 Å, c = 11.366 Å
Cr ×2 at 0.0000 0.0000 0.5000; neighbours 6 O at 1.98 Å
Cu ×2 at 0.6667 0.3333 0.7500; neighbours 2 O at 1.84 Å
O ×4 at 0.3333 0.6667 0.4120; neighbours 1 Cu at 1.84 Å, 3 Cr at 1.98 Å
Volume 43.4 Å³ per formula unit, formation energy -681 kJ/mol

CuCr3O8
Space group C2/m (No. 12), 24 atoms in the conventional cell
Cell: a = 8.161 Å, b = 5.500 Å, c = 6.197 Å, β = 92.16 °
Cr ×4 at 0.8573 0.5000 0.2603; neighbours 4 O at 1.62–1.71 Å
Cr ×2 at 0.0000 0.0000 0.5000; neighbours 6 O at 1.94–1.97 Å
Cu ×2 at 0.5000 0.5000 0.0000; neighbours 6 O at 2.00–2.15 Å
O ×8 at 0.0249 0.2430 0.7323; neighbours 2 Cr at 1.71–1.97 Å, 1 Cu at 2.15 Å
O ×4 at 0.7449 0.5000 0.0395; neighbours 1 Cr at 1.62 Å, 1 Cu at 2.00 Å
O ×4 at 0.2641 0.5000 0.5333; neighbours 2 Cr at 1.65–1.94 Å
Volume 139.0 Å³ per formula unit, formation energy -1919 kJ/mol